## Relaxed crystal structures (computed, ±0.05 eV/atom)

### Er2Rh12As7
Space group P-3 (No. 147), 21 atoms in the conventional cell
Cell: a = 9.834 Å, c = 3.846 Å
Er ×2 at 0.6667 0.3333 0.7519; neighbours 6 As at 3.04 Å, 12 Rh at 3.09–3.51 Å, 2 Er at 3.85 Å
As ×1 at 0.0000 0.0000 0.5000; neighbours 6 Rh at 2.44 Å
As ×6 at 0.2878 0.8808 0.7494; neighbours 7 Rh at 2.39–2.58 Å, 2 Er at 3.04 Å
Rh ×6 at 0.0663 0.6187 0.7499; neighbours 4 As at 2.39–2.58 Å, 5 Rh at 2.79–2.88 Å, 3 Er at 3.09–3.51 Å
Rh ×6 at 0.2623 0.1138 0.7545; neighbours 4 As at 2.43–2.51 Å, 7 Rh at 2.83–2.98 Å, 1 Er at 3.45 Å
Volume 322.1 Å³ per formula unit, formation energy -0.759 eV/atom
Same arrangement of atoms: Tb2Rh12P7, Dy2Rh12As7, Y2Rh12As7, Eu2Pd12As7

### BaSb4O7
Space group Cc (No. 9), 48 atoms in the conventional cell
Cell: a = 7.485 Å, b = 13.626 Å, c = 9.037 Å, β = 109.53 °
Ba ×4 at 0.9530 0.6738 0.3497; neighbours 8 O at 2.69–3.40 Å
Sb ×4 at 0.7990 0.6095 0.8641; neighbours 3 O at 1.95–1.97 Å
Sb ×4 at 0.4165 0.6717 0.2465; neighbours 4 O at 2.02–2.19 Å
Sb ×4 at 0.1671 0.5799 0.7383; neighbours 4 O at 1.98–2.15 Å
Sb ×4 at 0.5185 0.5025 0.5169; neighbours 4 O at 2.02–2.14 Å
O ×4 at 0.7830 0.5736 0.0680; neighbours 2 Sb at 1.95–2.14 Å, 1 Ba at 2.79 Å
O ×4 at 0.6323 0.5967 0.4002; neighbours 2 Sb at 2.02 Å, 1 Ba at 2.79 Å
O ×4 at 0.4320 0.6136 0.8692; neighbours 2 Sb at 1.99–2.03 Å, 1 Ba at 2.91 Å
O ×4 at 0.2753 0.5595 0.3410; neighbours 3 Sb at 2.12–2.19 Å, 1 Ba at 2.89 Å
O ×4 at 0.1203 0.7312 0.7329; neighbours 2 Sb at 2.05–2.09 Å, 2 Ba at 2.69–3.36 Å
O ×4 at 0.5620 0.9320 0.4120; neighbours 2 Sb at 1.95–1.98 Å, 1 Ba at 3.40 Å
O ×4 at 0.3402 0.7491 0.4071; neighbours 2 Sb at 1.97–2.02 Å, 1 Ba at 2.95 Å
Volume 217.2 Å³ per formula unit, formation energy -1.727 eV/atom

### Co2Mn3Cr3O16
Space group Cm (No. 8), 48 atoms in the conventional cell
Cell: a = 9.800 Å, b = 5.650 Å, c = 8.527 Å, β = 90.24 °
Mn ×2 at 0.6710 0.5000 0.7856; neighbours 6 O at 1.87–1.94 Å
Mn ×4 at 0.5869 0.2480 0.2885; neighbours 6 O at 1.87–1.95 Å, 1 Mn at 2.80 Å
Cr ×4 at 0.9203 0.7518 0.7967; neighbours 6 O at 1.80–1.97 Å
Cr ×2 at 0.8379 0.0000 0.2992; neighbours 6 O at 1.80–1.96 Å
Co ×2 at 0.8311 0.5000 0.5147; neighbours 6 O at 1.85–1.90 Å
Co ×2 at 0.6659 0.0000 0.0169; neighbours 6 O at 1.85–1.91 Å
O ×4 at 0.9123 0.7474 0.3963; neighbours 1 Cr at 1.80 Å, 1 Co at 1.90 Å, 1 Mn at 1.95 Å
O ×2 at 0.9726 0.5000 0.6585; neighbours 1 Co at 1.85 Å, 2 Cr at 1.92 Å
O ×2 at 0.8314 0.5000 0.9070; neighbours 1 Mn at 1.88 Å, 2 Cr at 1.92 Å
O ×2 at 0.5016 0.5000 0.6793; neighbours 1 Mn at 1.89 Å, 2 Cr at 1.90 Å
O ×2 at 0.5027 0.5000 0.1789; neighbours 2 Mn at 1.89 Å, 1 Cr at 1.92 Å
O ×4 at 0.7611 0.7172 0.6575; neighbours 1 Co at 1.86 Å, 1 Mn at 1.87 Å, 1 Cr at 1.97 Å
O ×2 at 0.8272 0.0000 0.8927; neighbours 2 Cr at 1.86 Å, 1 Co at 1.91 Å
O ×2 at 0.6679 0.5000 0.3990; neighbours 1 Co at 1.88 Å, 2 Mn at 1.88 Å
O ×4 at 0.7394 0.2145 0.1586; neighbours 1 Co at 1.85 Å, 1 Mn at 1.87 Å, 1 Cr at 1.96 Å
O ×2 at 0.6654 0.0000 0.4062; neighbours 2 Mn at 1.89 Å, 1 Cr at 1.92 Å
O ×4 at 0.5821 0.2426 0.8961; neighbours 1 Cr at 1.80 Å, 1 Co at 1.90 Å, 1 Mn at 1.94 Å
O ×2 at 0.5211 0.0000 0.1586; neighbours 1 Co at 1.87 Å, 2 Mn at 1.90 Å
Volume 236.1 Å³ per formula unit, formation energy -1.621 eV/atom